Crystal structures (calculated, from a machine-learned potential, ±0.05 eV/atom)

### AgCrTiS4
Space group Pm (No. 6), 28 atoms in the conventional cell
Cell: a = 11.183 Å, b = 3.383 Å, c = 14.635 Å, β = 95.07 °
Ti ×1 at 0.0284 0.0000 0.1099; neighbours 6 S at 2.30–2.48 Å
Ti ×1 at 0.4101 0.5000 0.7681; neighbours 5 S at 2.22–2.43 Å
Ti ×1 at 0.5932 0.0000 0.2230; neighbours 5 S at 2.22–2.43 Å
Ti ×1 at 0.9471 0.0000 0.7214; neighbours 5 S at 2.24–2.41 Å
Cr ×1 at 0.9814 0.5000 0.9049; neighbours 6 S at 2.37–2.42 Å
Cr ×1 at 0.4614 0.0000 0.5909; neighbours 6 S at 2.37–2.42 Å
Cr ×1 at 0.5330 0.5000 0.3994; neighbours 6 S at 2.36–2.41 Å
Cr ×1 at 0.0487 0.5000 0.2954; neighbours 5 S at 2.29–2.37 Å
Ag ×1 at 0.6560 0.0000 0.9791; neighbours 4 S at 2.46–2.81 Å
Ag ×1 at 0.3528 0.5000 0.0084; neighbours 4 S at 2.47–2.77 Å
Ag ×1 at 0.1486 0.5000 0.4875; neighbours 4 S at 2.47–2.71 Å
Ag ×1 at 0.8415 0.0000 0.5135; neighbours 4 S at 2.44–2.74 Å
S ×1 at 0.4532 0.0000 0.8858; neighbours 2 Ti at 2.43 Å, 3 Ag at 2.54–2.77 Å
S ×1 at 0.5551 0.5000 0.1047; neighbours 2 Ti at 2.43 Å, 3 Ag at 2.56–2.81 Å
S ×1 at 0.9950 0.5000 0.6130; neighbours 2 Ti at 2.41 Å, 3 Ag at 2.62–2.74 Å
S ×1 at 0.9930 0.0000 0.3937; neighbours 2 Cr at 2.34 Å, 3 Ag at 2.54–2.71 Å
S ×1 at 0.1360 0.5000 0.0283; neighbours 1 Cr at 2.39 Å, 2 Ti at 2.45 Å, 1 Ag at 2.47 Å
S ×1 at 0.8754 0.0000 0.9768; neighbours 2 Cr at 2.37 Å, 1 Ag at 2.46 Å, 1 Ti at 2.48 Å
S ×1 at 0.6226 0.0000 0.4953; neighbours 3 Cr at 2.36 Å, 1 Ag at 2.44 Å
S ×1 at 0.3698 0.5000 0.4957; neighbours 3 Cr at 2.37–2.40 Å, 1 Ag at 2.47 Å
S ×1 at 0.8270 0.5000 0.7816; neighbours 2 Ti at 2.38 Å, 1 Cr at 2.38 Å
S ×1 at 0.1672 0.0000 0.2352; neighbours 1 Ti at 2.30 Å, 2 Cr at 2.37 Å
S ×1 at 0.2965 0.0000 0.6849; neighbours 2 Ti at 2.38 Å, 1 Cr at 2.40 Å
S ×1 at 0.7022 0.5000 0.3095; neighbours 2 Ti at 2.38 Å, 1 Cr at 2.40 Å
S ×1 at 0.0969 0.0000 0.8337; neighbours 1 Ti at 2.24 Å, 2 Cr at 2.42 Å
S ×1 at 0.9078 0.5000 0.1722; neighbours 1 Cr at 2.29 Å, 2 Ti at 2.39 Å
S ×1 at 0.5666 0.5000 0.6847; neighbours 1 Ti at 2.22 Å, 2 Cr at 2.42 Å
S ×1 at 0.4336 0.0000 0.3032; neighbours 1 Ti at 2.22 Å, 2 Cr at 2.41 Å
Volume 137.9 Å³ per formula unit, formation energy -0.911 eV/atom

### LuCoC2
Space group Amm2 (No. 38), 8 atoms in the conventional cell
Cell: a = 3.393 Å, b = 4.474 Å, c = 5.971 Å
Lu ×2 at 0.5000 0.0000 0.0013; neighbours 8 C at 2.57–2.59 Å, 8 Co at 2.85–4.05 Å, 8 Lu at 3.39–4.47 Å
Co ×2 at 0.0000 0.0000 0.3851; neighbours 4 C at 1.92–1.97 Å, 8 Lu at 2.85–4.05 Å, 2 Co at 3.39 Å
C ×4 at 0.0000 0.8463 0.6943; neighbours 1 C at 1.38 Å, 2 Co at 1.92–1.97 Å, 4 Lu at 2.57–2.59 Å
Volume 45.3 Å³ per formula unit, formation energy -0.403 eV/atom